## Relaxed crystal structure (calculated, from a machine-learned potential, ±0.03 eV/atom)

Ba8Ca5Mn3Fe8F56
Space group P-1 (No. 2), 80 atoms in the conventional cell
Cell: a = 5.364 Å, b = 7.336 Å, c = 29.925 Å, α = 91.11 °, β = 90.46 °, γ = 111.42 °
Ba ×2 at 0.1571 0.3825 0.8106; neighbours 12 F at 2.66–3.33 Å
Ba ×2 at 0.1382 0.3851 0.3115; neighbours 12 F at 2.66–3.27 Å
Ba ×2 at 0.7757 0.6183 0.9363; neighbours 11 F at 2.56–3.21 Å
Ba ×2 at 0.7584 0.6155 0.4395; neighbours 12 F at 2.66–3.29 Å
Ca ×2 at 0.4602 0.9975 0.8733; neighbours 8 F at 2.22–2.54 Å
Ca ×2 at 0.4365 1.0000 0.3756; neighbours 8 F at 2.22–2.56 Å
Ca ×1 at 0.5000 0.0000 0.0000; neighbours 8 F at 2.20–2.84 Å
Mn ×2 at 0.5100 0.0001 0.7485; neighbours 6 F at 2.02–2.18 Å
Mn ×1 at 0.5000 0.0000 0.5000; neighbours 6 F at 2.03–2.18 Å
Fe ×2 at 0.8872 0.7604 0.8102; neighbours 6 F at 1.90–1.98 Å
Fe ×2 at 0.8681 0.7613 0.3126; neighbours 6 F at 1.90–1.98 Å
Fe ×2 at 0.1407 0.2484 0.9364; neighbours 6 F at 1.90–1.97 Å
Fe ×2 at 0.1114 0.2390 0.4384; neighbours 6 F at 1.90–1.98 Å
F ×2 at 0.7505 0.8319 0.7566; neighbours 1 Fe at 1.92 Å, 1 Mn at 2.10 Å, 1 Ba at 2.76 Å
F ×2 at 0.7315 0.8316 0.2587; neighbours 1 Fe at 1.92 Å, 1 Mn at 2.10 Å, 1 Ba at 2.77 Å
F ×2 at 0.9317 0.1990 0.9894; neighbours 1 Fe at 1.91 Å, 1 Ca at 2.27 Å, 1 Ba at 2.74 Å
F ×2 at 0.9075 0.1692 0.4921; neighbours 1 Fe at 1.92 Å, 1 Mn at 2.10 Å, 1 Ba at 2.77 Å
F ×2 at 0.5963 0.7416 0.8484; neighbours 1 Fe at 1.91 Å, 1 Ca at 2.36 Å, 2 Ba at 3.01–3.06 Å
F ×2 at 0.5824 0.7479 0.3514; neighbours 1 Fe at 1.91 Å, 1 Ca at 2.36 Å, 2 Ba at 3.06–3.08 Å
F ×2 at 0.8716 0.2433 0.8941; neighbours 1 Fe at 1.90 Å, 1 Ca at 2.35 Å, 2 Ba at 2.94–3.21 Å
F ×2 at 0.8357 0.2528 0.3997; neighbours 1 Fe at 1.90 Å, 1 Ca at 2.36 Å, 2 Ba at 3.06–3.09 Å
F ×2 at 0.9197 0.0205 0.5779; neighbours 1 Fe at 1.90 Å, 1 Ca at 2.33 Å, 1 Ba at 2.66 Å
F ×2 at 0.8557 0.0126 0.0719; neighbours 1 Fe at 1.93 Å, 2 Ca at 2.35–2.84 Å, 1 Ba at 2.73 Å
F ×2 at 0.9022 0.9792 0.6710; neighbours 1 Fe at 1.90 Å, 1 Ca at 2.33 Å, 1 Ba at 2.66 Å
F ×2 at 0.8893 0.9813 0.1713; neighbours 1 Fe at 1.90 Å, 1 Ca at 2.34 Å, 1 Ba at 2.66 Å
F ×2 at 0.5746 0.7456 0.5243; neighbours 1 Fe at 1.98 Å, 1 Mn at 2.18 Å, 2 Ba at 2.84–2.99 Å
F ×2 at 0.5517 0.7140 0.0230; neighbours 1 Fe at 1.97 Å, 1 Ca at 2.33 Å, 2 Ba at 2.74–3.05 Å
F ×2 at 0.8360 0.2544 0.7244; neighbours 1 Fe at 1.98 Å, 1 Mn at 2.18 Å, 2 Ba at 2.83–3.03 Å
F ×2 at 0.8156 0.2526 0.2266; neighbours 1 Fe at 1.98 Å, 1 Mn at 2.18 Å, 2 Ba at 2.87–3.00 Å
F ×2 at 0.7068 0.4949 0.7920; neighbours 1 Fe at 1.90 Å, 3 Ba at 2.82–3.27 Å
F ×2 at 0.6843 0.4956 0.2949; neighbours 1 Fe at 1.90 Å, 3 Ba at 2.79–3.33 Å
F ×2 at 0.2160 0.5201 0.9456; neighbours 1 Fe at 1.90 Å, 2 Ba at 2.72–2.84 Å
F ×2 at 0.1951 0.5046 0.4564; neighbours 1 Fe at 1.90 Å, 3 Ba at 2.79–3.29 Å
F ×2 at 0.4004 0.3155 0.8875; neighbours 1 Fe at 1.97 Å, 1 Ca at 2.50 Å, 2 Ba at 2.77 Å
F ×2 at 0.3670 0.3231 0.3895; neighbours 1 Fe at 1.96 Å, 1 Ca at 2.56 Å, 2 Ba at 2.75–2.79 Å
F ×2 at 0.0627 0.6794 0.8596; neighbours 1 Fe at 1.96 Å, 1 Ca at 2.54 Å, 2 Ba at 2.73–2.80 Å
F ×2 at 0.0438 0.6775 0.3617; neighbours 1 Fe at 1.96 Å, 1 Ca at 2.55 Å, 2 Ba at 2.75–2.79 Å
F ×2 at 0.5947 0.8966 0.9352; neighbours 2 Ca at 2.20–2.22 Å, 1 Ba at 2.56 Å
F ×2 at 0.5344 0.8860 0.4390; neighbours 1 Mn at 2.03 Å, 1 Ca at 2.22 Å, 1 Ba at 2.67 Å
F ×2 at 0.6590 0.1128 0.8095; neighbours 1 Mn at 2.02 Å, 1 Ca at 2.22 Å, 1 Ba at 2.68 Å
F ×2 at 0.6443 0.1143 0.3123; neighbours 1 Mn at 2.03 Å, 1 Ca at 2.22 Å, 1 Ba at 2.67 Å
Volume 1096.0 Å³ per formula unit, formation energy -3.465 eV/atom